## Relaxed crystal structures (computed, ±0.05 eV/atom)

### NaLi2MnCPO7
Space group P1 (No. 1), 52 atoms in the conventional cell
Cell: a = 6.608 Å, b = 8.664 Å, c = 9.871 Å, α = 90.19 °, β = 91.71 °, γ = 90.81 °
Na ×1; neighbours 7 O at 2.25–2.84 Å
Na ×1; neighbours 7 O at 2.24–2.63 Å
Na ×1; neighbours 6 O at 2.28–2.59 Å
Na ×1; neighbours 6 O at 2.23–2.45 Å
Li ×1; neighbours 5 O at 2.03–2.37 Å
Li ×1; neighbours 5 O at 1.97–2.36 Å
Li ×1; neighbours 4 O at 1.95–2.09 Å
Li ×1; neighbours 4 O at 1.97–2.11 Å
Li ×1; neighbours 5 O at 2.03–2.31 Å
Li ×1; neighbours 4 O at 1.95–2.00 Å
Li ×1; neighbours 5 O at 2.00–2.38 Å
Li ×1; neighbours 4 O at 1.93–2.15 Å
Mn ×1; neighbours 5 O at 2.09–2.17 Å
Mn ×1; neighbours 5 O at 2.10–2.15 Å
Mn ×1; neighbours 6 O at 2.09–2.39 Å
Mn ×1; neighbours 6 O at 2.08–2.32 Å
P ×1; neighbours 4 O at 1.53 Å
P ×1; neighbours 4 O at 1.53–1.55 Å
P ×1; neighbours 4 O at 1.52–1.55 Å
P ×1; neighbours 4 O at 1.52–1.54 Å
C ×1; neighbours 3 O at 1.27–1.29 Å
C ×1; neighbours 3 O at 1.28–1.30 Å
C ×1; neighbours 3 O at 1.27–1.30 Å
C ×1; neighbours 3 O at 1.27–1.30 Å
O ×1; neighbours 1 C at 1.28 Å, 2 Li at 2.02 Å, 2 Na at 2.41–2.63 Å
O ×1; neighbours 1 C at 1.28 Å, 1 Li at 1.96 Å, 3 Na at 2.33–2.65 Å
O ×1; neighbours 1 C at 1.27 Å, 1 Li at 1.93 Å, 1 Na at 2.28 Å
O ×1; neighbours 1 C at 1.28 Å, 2 Li at 2.00–2.37 Å
O ×1; neighbours 1 C at 1.29 Å, 1 Mn at 2.09 Å, 1 Li at 2.38 Å, 1 Na at 2.47 Å
O ×1; neighbours 1 C at 1.30 Å, 1 Mn at 2.11 Å, 2 Na at 2.43–2.60 Å
O ×1; neighbours 1 P at 1.53 Å, 1 Li at 1.95 Å, 1 Mn at 2.15 Å, 1 Na at 2.32 Å
O ×1; neighbours 1 P at 1.54 Å, 1 Mn at 2.11 Å, 1 Li at 2.36 Å, 2 Na at 2.59–2.84 Å
O ×1; neighbours 1 P at 1.54 Å, 1 Li at 2.05 Å, 1 Mn at 2.12 Å, 1 Na at 2.56 Å
O ×1; neighbours 1 P at 1.53 Å, 1 Li at 1.97 Å, 1 Mn at 2.12 Å, 1 Na at 2.47 Å
O ×1; neighbours 1 P at 1.54 Å, 2 Li at 2.03 Å, 1 Mn at 2.16 Å
O ×1; neighbours 1 P at 1.55 Å, 2 Li at 2.13–2.30 Å, 1 Mn at 2.15 Å
O ×1; neighbours 1 P at 1.55 Å, 1 Li at 1.98 Å, 1 Mn at 2.15 Å, 1 Na at 2.43 Å
O ×1; neighbours 1 P at 1.54 Å, 1 Li at 2.09 Å, 1 Mn at 2.17 Å, 1 Na at 2.28 Å
O ×1; neighbours 1 P at 1.54 Å, 2 Li at 2.11–2.31 Å, 1 Mn at 2.20 Å
O ×1; neighbours 1 P at 1.54 Å, 2 Li at 2.02–2.10 Å, 1 Mn at 2.09 Å
O ×1; neighbours 1 P at 1.53 Å, 1 Li at 2.00 Å, 1 Mn at 2.21 Å, 1 Na at 2.37 Å
O ×1; neighbours 1 P at 1.54 Å, 1 Li at 1.98 Å, 1 Mn at 2.10 Å, 1 Na at 2.39 Å
O ×1; neighbours 1 P at 1.52 Å, 1 Mn at 2.09 Å, 1 Na at 2.44 Å
O ×1; neighbours 1 P at 1.54 Å, 2 Li at 1.99–2.21 Å, 1 Mn at 2.16 Å
O ×1; neighbours 1 P at 1.54 Å, 2 Li at 2.01–2.15 Å, 1 Mn at 2.12 Å
O ×1; neighbours 1 P at 1.52 Å, 1 Li at 2.03 Å, 1 Mn at 2.08 Å
O ×1; neighbours 1 C at 1.30 Å, 1 Li at 2.04 Å, 1 Mn at 2.21 Å, 1 Na at 2.32 Å
O ×1; neighbours 1 C at 1.30 Å, 1 Li at 2.12 Å, 1 Mn at 2.26 Å, 2 Na at 2.45–2.48 Å
O ×1; neighbours 1 C at 1.27 Å, 2 Na at 2.23 Å, 1 Mn at 2.39 Å
O ×1; neighbours 1 C at 1.27 Å, 1 Li at 2.09 Å, 1 Na at 2.25 Å, 1 Mn at 2.32 Å
O ×1; neighbours 1 C at 1.29 Å, 3 Li at 1.97–2.04 Å
O ×1; neighbours 1 C at 1.29 Å, 2 Li at 1.95–2.00 Å, 1 Na at 2.34 Å
Volume 141.2 Å³ per formula unit, formation energy -2.314 eV/atom

### CoH12C2N2Br4
Space group P2_1/c (No. 14), 84 atoms in the conventional cell
Cell: a = 7.918 Å, b = 12.894 Å, c = 11.177 Å, β = 96.28 °
Co ×4; neighbours 4 Br at 2.40–2.42 Å
H ×4; neighbours 1 N at 1.02 Å
H ×4; neighbours 1 N at 1.02 Å
H ×4; neighbours 1 N at 1.03 Å
H ×4; neighbours 1 N at 1.02 Å
H ×4; neighbours 1 N at 1.03 Å
H ×4; neighbours 1 N at 1.02 Å
H ×4; neighbours 1 C at 1.09 Å
H ×4; neighbours 1 C at 1.09 Å
H ×4; neighbours 1 C at 1.09 Å
H ×4; neighbours 1 C at 1.09 Å
H ×4; neighbours 1 C at 1.08 Å
H ×4; neighbours 1 C at 1.09 Å
C ×4; neighbours 3 H at 1.09 Å, 1 N at 1.48 Å
C ×4; neighbours 3 H at 1.08 Å, 1 N at 1.48 Å
Br ×4; neighbours 1 Co at 2.40 Å
Br ×4; neighbours 1 Co at 2.42 Å
Br ×4; neighbours 1 Co at 2.42 Å
Br ×4; neighbours 1 Co at 2.40 Å
N ×4; neighbours 3 H at 1.02 Å, 1 C at 1.48 Å
N ×4; neighbours 3 H at 1.02 Å, 1 C at 1.48 Å
Volume 283.6 Å³ per formula unit, formation energy -0.450 eV/atom